Crystal structure (calculated, ±0.05 eV/atom)

### ScNi2Si3
Space group I4/mmm (No. 139), 24 atoms in the conventional cell
Cell: a = 3.781 Å, c = 23.625 Å
Sc ×4 at 0.5000 0.5000 0.3500; neighbours 8 Si at 2.87–3.03 Å, 8 Ni at 2.93–3.03 Å, 4 Sc at 3.78 Å
Si ×8 at 0.5000 0.0000 0.4502; neighbours 2 Ni at 2.22 Å, 1 Si at 2.35 Å, 2 Sc at 3.03 Å
Si ×4 at 0.0000 0.0000 0.3063; neighbours 5 Ni at 2.23–2.31 Å, 4 Sc at 2.87 Å
Ni ×4 at 0.5000 0.0000 0.2500; neighbours 4 Si at 2.31 Å, 4 Ni at 2.67 Å, 4 Sc at 3.03 Å
Ni ×4 at 0.0000 0.0000 0.4007; neighbours 5 Si at 2.22 Å, 4 Sc at 2.93 Å
Volume 84.5 Å³ per formula unit, formation energy −0.649 eV/atom


Crystal structure (±0.03 eV/atom)

### BaCeO3
Space group Pm-3m (No. 221), 5 atoms in the conventional cell
Cell: a = 4.419 Å
Ba ×1 at 0.5000 0.5000 0.5000
Ce ×1 at 0.0000 0.0000 0.0000
O ×3 at 0.0000 0.5000 0.0000
Volume 86.3 Å³ per formula unit, formation energy -3.456 eV/atom
Same arrangement of atoms: HgOsO3, YbTiO3, AcTiO3, TlCoF3